## Relaxed crystal structures (calculated, ±0.05 eV/atom)

### Sr11Hg54
Space group P-6 (No. 174), 65 atoms in the conventional cell
Cell: a = 13.568 Å, c = 9.784 Å
Sr ×3 at 0.9020 0.3587 0.5000; neighbours 15 Hg at 3.37–3.52 Å
Sr ×2 at 0.0000 0.0000 0.2980; neighbours 15 Hg at 3.28–3.58 Å, 1 Sr at 3.95 Å
Sr ×3 at 0.8741 0.6157 0.0000; neighbours 14 Hg at 3.32–3.52 Å, 2 Sr at 4.74–4.83 Å
Sr ×3 at 0.1307 0.4119 0.0000; neighbours 15 Hg at 3.33–3.55 Å, 2 Sr at 4.74–4.83 Å
Hg ×6 at 0.0950 0.6115 0.1632; neighbours 6 Hg at 2.89–3.23 Å, 3 Sr at 3.38–3.51 Å
Hg ×3 at 0.2318 0.1566 0.5000; neighbours 8 Hg at 2.84–3.23 Å, 3 Sr at 3.41–3.52 Å
Hg ×3 at 0.0023 0.1277 0.0000; neighbours 6 Hg at 2.93–3.16 Å, 4 Sr at 3.34–3.52 Å
Hg ×6 at 0.9433 0.2193 0.2381; neighbours 7 Hg at 2.91–3.27 Å, 4 Sr at 3.32–3.48 Å
Hg ×6 at 0.8731 0.5622 0.3383; neighbours 8 Hg at 2.96–3.23 Å, 3 Sr at 3.37–3.41 Å
Hg ×1 at 0.6667 0.3333 0.0000; neighbours 8 Hg at 3.03–3.29 Å, 3 Sr at 3.44 Å
Hg ×6 at 0.1973 0.2592 0.2181; neighbours 7 Hg at 2.89–3.28 Å, 3 Sr at 3.28–3.40 Å
Hg ×6 at 0.1579 0.4638 0.3346; neighbours 8 Hg at 3.02–3.28 Å, 2 Sr at 3.33–3.43 Å
Hg ×2 at 0.3333 0.6667 0.1558; neighbours 7 Hg at 2.93–3.12 Å, 3 Sr at 3.51 Å
Hg ×3 at 0.0965 0.6404 0.5000; neighbours 5 Hg at 3.05–3.23 Å, 1 Sr at 3.39 Å
Hg ×2 at 0.6667 0.3333 0.3367; neighbours 8 Hg at 2.96–3.29 Å, 3 Sr at 3.43 Å
Hg ×3 at 0.0853 0.2501 0.5000; neighbours 8 Hg at 2.84–3.12 Å, 3 Sr at 3.47–3.58 Å
Hg ×1 at 0.3333 0.6667 0.5000; neighbours 9 Hg at 3.05 Å
Hg ×6 at 0.8822 0.3877 0.1533; neighbours 6 Hg at 2.91–3.19 Å, 4 Sr at 3.42–3.55 Å
Volume 1559.9 Å³ per formula unit, formation energy -0.378 eV/atom

### Sr13Hg58
Space group P6_3/mmc (No. 194), 142 atoms in the conventional cell
Cell: a = 16.043 Å, c = 15.632 Å
Sr ×2 at 0.0000 0.0000 0.0000; neighbours 14 Hg at 3.22–3.91 Å
Sr ×6 at 0.5438 0.4562 0.7500; neighbours 15 Hg at 3.32–3.77 Å
Sr ×6 at 0.8729 0.1271 0.7500; neighbours 13 Hg at 3.34–3.64 Å
Sr ×12 at 0.2061 0.7939 0.9439; neighbours 16 Hg at 3.43–3.60 Å
Hg ×2 at 0.0000 0.0000 0.7500; neighbours 6 Hg at 2.96 Å, 5 Sr at 3.53–3.91 Å
Hg ×2 at 0.3333 0.6667 0.2500; neighbours 6 Hg at 3.08 Å, 3 Sr at 3.42 Å
Hg ×4 at 0.3333 0.6667 0.9002; neighbours 9 Hg at 2.98–3.04 Å, 3 Sr at 3.60 Å
Hg ×6 at 0.5000 0.5000 0.0000; neighbours 8 Hg at 2.87–2.96 Å
Hg ×6 at 0.2639 0.7361 0.7500; neighbours 8 Hg at 2.93–3.04 Å, 2 Sr at 3.43 Å
Hg ×12 at 0.2009 0.2009 0.0000; neighbours 6 Hg at 2.89–3.22 Å, 3 Sr at 3.22–3.46 Å
Hg ×12 at 0.0759 0.7252 0.7500; neighbours 6 Hg at 2.86–3.19 Å, 4 Sr at 3.43–3.77 Å
Hg ×12 at 0.0919 0.9081 0.8454; neighbours 6 Hg at 2.91–3.19 Å, 4 Sr at 3.49–3.53 Å
Hg ×12 at 0.4390 0.5610 0.8522; neighbours 6 Hg at 2.87–3.29 Å, 3 Sr at 3.32–3.58 Å
Hg ×12 at 0.6009 0.3991 0.9494; neighbours 7 Hg at 2.91–3.29 Å, 3 Sr at 3.49 Å
Hg ×12 at 0.7645 0.2355 0.8419; neighbours 6 Hg at 2.87–3.08 Å, 4 Sr at 3.34–3.45 Å
Hg ×24 at 0.3662 0.3288 0.8982; neighbours 4 Hg at 2.86–2.96 Å, 4 Sr at 3.44–3.64 Å
Volume 1742.1 Å³ per formula unit, formation energy -0.389 eV/atom

### SrHg3
Space group Pmmn (No. 59), 8 atoms in the conventional cell, origin choice 2
Cell: a = 5.048 Å, b = 6.707 Å, c = 6.105 Å
Sr ×2 at 0.7500 0.7500 0.8738; neighbours 12 Hg at 3.30–3.60 Å, 4 Sr at 4.47 Å
Hg ×4 at 0.7500 0.5013 0.3515; neighbours 5 Hg at 3.10–3.13 Å, 4 Sr at 3.33–3.60 Å
Hg ×2 at 0.7500 0.2500 0.7778; neighbours 6 Hg at 3.10–3.13 Å, 4 Sr at 3.30–3.40 Å
Volume 103.4 Å³ per formula unit, formation energy -0.474 eV/atom

### Sr2HgTl
Space group Fm-3m (No. 225), 16 atoms in the conventional cell
Cell: a = 7.945 Å
Sr ×8 at 0.2500 0.7500 0.7500; neighbours 4 Tl at 3.44 Å, 4 Hg at 3.44 Å, 6 Sr at 3.97 Å
Tl ×4 at 0.5000 0.0000 0.5000; neighbours 8 Sr at 3.44 Å
Hg ×4 at 0.5000 0.0000 0.0000; neighbours 8 Sr at 3.44 Å
Volume 125.4 Å³ per formula unit, formation energy -0.565 eV/atom
Same arrangement of atoms: LiPm2Ga, BePd2Cu, Dy2ZnAl

### SrHg2Tl
Space group Fm-3m (No. 225), 16 atoms in the conventional cell
Cell: a = 7.474 Å
Sr ×4 at 0.0000 0.5000 0.5000; neighbours 8 Hg at 3.24 Å, 6 Tl at 3.74 Å
Tl ×4 at 0.0000 0.0000 0.5000; neighbours 8 Hg at 3.24 Å, 6 Sr at 3.74 Å
Hg ×8 at 0.7500 0.2500 0.2500; neighbours 4 Tl at 3.24 Å, 4 Sr at 3.24 Å
Volume 104.4 Å³ per formula unit, formation energy -0.433 eV/atom
Same arrangement of atoms: Li2CaGe, MgTmZn2, TmAu2In, CaTmIn2

### Sr2ZnHg
Space group Imm2 (No. 44), 8 atoms in the conventional cell
Cell: a = 4.377 Å, b = 9.328 Å, c = 6.368 Å
Sr ×4 at 0.5000 0.7977 0.3199; neighbours 3 Zn at 3.19–3.31 Å, 4 Hg at 3.54–3.83 Å, 7 Sr at 3.77–4.38 Å
Zn ×2 at 0.0000 0.0000 0.0651; neighbours 2 Hg at 2.78 Å, 6 Sr at 3.19–3.31 Å
Hg ×2 at 0.5000 0.0000 0.7957; neighbours 2 Zn at 2.78 Å, 8 Sr at 3.54–3.83 Å
Volume 130.0 Å³ per formula unit, formation energy -0.232 eV/atom

Ti3Hg
Space group Pm-3n (No. 223), 8 atoms in the conventional cell
Cell: a = 5.167 Å
Ti ×6; neighbours 10 Ti at 2.58–3.16 Å, 4 Hg at 2.89 Å
Hg ×2; neighbours 12 Ti at 2.89 Å
Volume 69.0 Å³ per formula unit, formation energy -0.190 eV/atom
Same arrangement of atoms: Zr3Au, Cr3Ru, Zr3Sn, Cr3Ir

---

TiHg
Space group P4/mmm (No. 123), 2 atoms in the conventional cell
Cell: a = 2.993 Å, c = 4.037 Å
Ti ×1; neighbours 8 Hg at 2.92 Å, 4 Ti at 2.99 Å
Hg ×1; neighbours 8 Ti at 2.92 Å, 4 Hg at 2.99 Å
Volume 36.2 Å³ per formula unit, formation energy -0.200 eV/atom
Same arrangement of atoms: RuPt, ScIn, CaPb, PtHg

---

Ti3ZnHg4
Space group P4/mmm (No. 123), 8 atoms in the conventional cell
Cell: a = 3.021 Å, c = 15.722 Å
Ti ×2; neighbours 8 Hg at 2.91 Å, 5 Ti at 3.02–3.99 Å
Ti ×1; neighbours 8 Hg at 2.92 Å, 6 Ti at 3.02–3.99 Å
Zn ×1; neighbours 8 Hg at 2.86 Å, 4 Zn at 3.02 Å
Hg ×2; neighbours 4 Zn at 2.86 Å, 4 Ti at 2.91 Å, 4 Hg at 3.02 Å
Hg ×2; neighbours 8 Ti at 2.92 Å, 4 Hg at 3.02 Å
Volume 143.4 Å³ per formula unit, formation energy -0.157 eV/atom

---

HgTl
Space group Pm-3m (No. 221), 2 atoms in the conventional cell
Cell: a = 3.699 Å
Tl ×1; neighbours 8 Hg at 3.20 Å
Hg ×1; neighbours 8 Tl at 3.20 Å
Volume 50.6 Å³ per formula unit, formation energy 0.021 eV/atom
Same arrangement of atoms: KI, CsH, AlSi, LaS